Crystal structures (computed, ±3 kJ/mol per atom)

MgBiTaO5
Space group P2_1/c (No. 14), 32 atoms in the conventional cell
Cell: a = 5.313 Å, b = 11.850 Å, c = 8.209 Å, β = 112.67 °
Mg ×4 at 0.4507 0.9211 0.8297
Ta ×4 at 0.8153 0.6428 0.0298
Bi ×4 at 0.9397 0.0927 0.8325
O ×4 at 0.2232 0.0628 0.6748
O ×4 at 0.6984 0.9404 0.6830
O ×4 at 0.8279 0.1761 0.3517
O ×4 at 0.2381 0.5241 0.4840
O ×4 at 0.3284 0.2873 0.5200
Volume 119.2 Å³ per formula unit, formation energy -1887 kJ/mol

Mg6BiTiO8
Space group P1 (No. 1), 16 atoms in the conventional cell
Cell: a = 4.150 Å, b = 4.160 Å, c = 10.926 Å, α = 97.86 °, β = 93.04 °, γ = 90.24 °
Mg ×1 at 0.4779 0.4679 0.0183
Mg ×1 at 0.5550 0.5892 0.4137
Mg ×1 at 0.0112 0.5491 0.2291
Mg ×1 at 0.9466 0.3988 0.8165
Mg ×1 at 0.5032 0.0407 0.2286
Mg ×1 at 0.4506 0.8885 0.8054
Ti ×1 at 0.9771 0.9698 0.0178
Bi ×1 at 0.1734 0.0421 0.5537
O ×1 at 0.9994 0.0356 0.1944
O ×1 at 0.9505 0.9020 0.8298
O ×1 at 0.5080 0.5368 0.2145
O ×1 at 0.4494 0.3984 0.8228
O ×1 at 0.9774 0.4689 0.0144
O ×1 at 0.0350 0.6357 0.4128
O ×1 at 0.4764 0.9670 0.0153
O ×1 at 0.5090 0.1095 0.4129
Volume 186.6 Å³ per formula unit, formation energy -4074 kJ/mol

Mg14BiTiO16
Space group Pmm2 (No. 25), 32 atoms in the conventional cell
Cell: a = 4.058 Å, b = 8.238 Å, c = 10.468 Å
Mg ×1 at 0.0000 0.0000 0.0216
Mg ×1 at 0.0000 0.5000 0.5082
Mg ×2 at 0.5000 0.2476 0.0102
Mg ×2 at 0.5000 0.2581 0.4369
Mg ×1 at 0.5000 0.5000 0.7493
Mg ×1 at 0.5000 0.0000 0.8221
Mg ×1 at 0.5000 0.5000 0.2034
Mg ×1 at 0.5000 0.0000 0.2345
Mg ×2 at 0.0000 0.2461 0.8035
Mg ×2 at 0.0000 0.2503 0.2319
Ti ×1 at 0.0000 0.5000 0.9988
Bi ×1 at 0.0000 0.0000 0.5706
O ×1 at 0.0000 0.5000 0.7975
O ×1 at 0.0000 0.0000 0.8167
O ×1 at 0.0000 0.5000 0.1844
O ×1 at 0.0000 0.0000 0.2127
O ×2 at 0.5000 0.2478 0.8036
O ×2 at 0.5000 0.2571 0.2237
O ×1 at 0.5000 0.5000 0.0076
O ×1 at 0.5000 0.0000 0.0157
O ×1 at 0.5000 0.5000 0.5497
O ×1 at 0.5000 0.0000 0.4422
O ×2 at 0.0000 0.2508 0.0054
O ×2 at 0.0000 0.2966 0.4172
Volume 350.0 Å³ per formula unit, formation energy -8575 kJ/mol

Mg14BiTiO16
Space group Pm (No. 6), 32 atoms in the conventional cell
Cell: a = 8.398 Å, b = 4.093 Å, c = 10.600 Å, β = 97.43 °
Mg ×1 at 0.5010 0.5000 0.9908
Mg ×1 at 0.4519 0.5000 0.5759
Mg ×1 at 0.0260 0.0000 0.2198
Mg ×1 at 0.9797 0.0000 0.8047
Mg ×1 at 0.5375 0.0000 0.1867
Mg ×1 at 0.4509 0.0000 0.7806
Mg ×1 at 0.7481 0.0000 0.9940
Mg ×1 at 0.6803 0.0000 0.5959
Mg ×1 at 0.2567 0.0000 0.0038
Mg ×1 at 0.2977 0.0000 0.4191
Mg ×1 at 0.7782 0.5000 0.2073
Mg ×1 at 0.7263 0.5000 0.7866
Mg ×1 at 0.3003 0.5000 0.2223
Mg ×1 at 0.2143 0.5000 0.7957
Ti ×1 at 0.0047 0.5000 0.0063
Bi ×1 at 0.9867 0.5000 0.4770
O ×1 at 0.7505 0.5000 0.9880
O ×1 at 0.6971 0.5000 0.5911
O ×1 at 0.2532 0.5000 0.9996
O ×1 at 0.3183 0.5000 0.4113
O ×1 at 0.7788 0.0000 0.1902
O ×1 at 0.7331 0.0000 0.7866
O ×1 at 0.2935 0.0000 0.2093
O ×1 at 0.2141 0.0000 0.8018
O ×1 at 0.0035 0.0000 0.0016
O ×1 at 0.0645 0.0000 0.4092
O ×1 at 0.5006 0.0000 0.9870
O ×1 at 0.4485 0.0000 0.5842
O ×1 at 0.0306 0.5000 0.1882
O ×1 at 0.9764 0.5000 0.8151
O ×1 at 0.5371 0.5000 0.1887
O ×1 at 0.4599 0.5000 0.7816
Volume 361.3 Å³ per formula unit, formation energy -8668 kJ/mol

MgBi4Ti2O10
Space group P1 (No. 1), 17 atoms in the conventional cell
Cell: a = 4.146 Å, b = 6.748 Å, c = 9.939 Å, α = 88.87 °, β = 89.30 °, γ = 75.68 °
Mg ×1 at 0.4834 0.9370 0.2479
Ti ×1 at 0.1529 0.6434 0.2389
Ti ×1 at 0.7623 0.3367 0.7679
Bi ×1 at 0.1990 0.6836 0.9166
Bi ×1 at 0.1740 0.7230 0.5682
Bi ×1 at 0.7874 0.2188 0.1039
Bi ×1 at 0.8397 0.3175 0.4372
O ×1 at 0.1427 0.8741 0.3766
O ×1 at 0.1429 0.8691 0.1235
O ×1 at 0.7442 0.5694 0.8828
O ×1 at 0.7287 0.5780 0.5681
O ×1 at 0.3024 0.4210 0.7515
O ×1 at 0.7227 0.6429 0.2532
O ×1 at 0.2959 0.4785 0.0868
O ×1 at 0.2741 0.4694 0.4128
O ×1 at 0.9078 0.1602 0.6188
O ×1 at 0.8066 0.1400 0.8953
Volume 269.3 Å³ per formula unit, formation energy -3010 kJ/mol

MgZnBi2TiO6
Space group P1 (No. 1), 11 atoms in the conventional cell
Cell: a = 3.615 Å, b = 4.053 Å, c = 11.069 Å, α = 90.90 °, β = 90.33 °, γ = 90.98 °
Mg ×1 at 0.8775 0.9903 0.7005
Ti ×1 at 0.5029 0.4811 0.1778
Zn ×1 at 0.4000 0.4892 0.7817
Bi ×1 at 0.4221 0.9899 0.4380
Bi ×1 at 0.0899 0.9324 0.9946
O ×1 at 0.4958 0.4911 0.3435
O ×1 at 0.8897 0.4904 0.6981
O ×1 at 0.4844 0.0335 0.1474
O ×1 at 0.3722 0.9937 0.7866
O ×1 at 0.4691 0.5452 0.9718
O ×1 at 0.9964 0.5633 0.1444
Volume 162.1 Å³ per formula unit, formation energy -2001 kJ/mol

MgZnBi2TiO6
Space group P1 (No. 1), 11 atoms in the conventional cell
Cell: a = 3.597 Å, b = 3.854 Å, c = 12.585 Å, α = 90.86 °, β = 95.01 °, γ = 90.64 °
Mg ×1 at 0.7382 0.4657 0.2619
Ti ×1 at 0.5400 0.9541 0.7285
Zn ×1 at 0.2946 0.9679 0.3446
Bi ×1 at 0.0577 0.3921 0.5549
Bi ×1 at 0.6528 0.9555 0.0431
O ×1 at 0.2509 0.4689 0.3256
O ×1 at 0.7275 0.9646 0.2398
O ×1 at 0.5081 0.4664 0.6827
O ×1 at 0.0182 0.9837 0.6761
O ×1 at 0.4252 0.0056 0.5025
O ×1 at 0.5903 0.9547 0.8643
Volume 173.8 Å³ per formula unit, formation energy -2047 kJ/mol

MgZnBi2TiO6
Space group Cm (No. 8), 22 atoms in the conventional cell
Cell: a = 13.435 Å, b = 3.311 Å, c = 7.498 Å, β = 104.24 °
Mg ×2 at 0.5425 0.0000 0.3508
Ti ×2 at 0.4704 0.5000 0.9985
Zn ×2 at 0.4328 0.5000 0.6107
Bi ×2 at 0.2559 0.0000 0.2539
Bi ×2 at 0.2137 0.0000 0.7705
O ×2 at 0.6548 0.0000 0.5849
O ×2 at 0.4261 0.0000 0.4707
O ×2 at 0.5522 0.5000 0.8431
O ×2 at 0.4329 0.0000 0.0841
O ×2 at 0.5805 0.5000 0.2375
O ×2 at 0.3489 0.5000 0.7956
Volume 161.6 Å³ per formula unit, formation energy -2102 kJ/mol